## Reactions of solids, 0 K (calculated, machine-learned potential)

2 Rb2S + ZrF4 -> 4 RbF + ZrS2
Formation energies (eV): Rb2S -3.64; ZrF4 -19.89; RbF -5.78; ZrS2 -5.23.
ΔE = 4×(-5.78) + 1×(-5.23) − 2×(-3.64) − 1×(-19.89) = -1.18 ± 0.3 eV

BeSe + MgS -> BeS + MgSe
Formation energies (eV): BeSe -2.106; MgS -3.491; BeS -2.671; MgSe -3.044.
ΔE = 1×(-2.671) + 1×(-3.044) − 1×(-2.106) − 1×(-3.491) ≈ -0.12 ± 0.12 eV

4 GdCl3 + 3 HfBr4 -> 4 GdBr3 + 3 HfCl4
Formation energies (eV): GdCl3 -10.53; HfBr4 -7.34; GdBr3 -8.40; HfCl4 -10.40.
ΔE = 4×(-8.40) + 3×(-10.40) − 4×(-10.53) − 3×(-7.34) = -0.66 ± 0.2 eV

2 Rb2S + HfBr4 = 4 RbBr + HfS2   -6.83 ± 0.3 eV
3 LiF + ScBr3 = 3 LiBr + ScF3   -1.20 ± 0.07 eV
3 AgCl + GaBr3 = 3 AgBr + GaCl3   -0.50 ± 0.07 eV
2 CdTe + HfS2 = 2 CdS + HfTe2   1.29 ± 0.2 eV